# Reactions of HfO2 with oxides of the alkaline earth metals (computed, ±0.4 eV)

element,reaction,reaction energy per formula unit formed (eV)
Ca,2 CaO + 7 HfO2 -> Ca2Hf7O16,-0.81
Sr,2 SrO + 7 HfO2 -> Sr2Hf7O16,-1.74
Ba,2 BaO + 7 HfO2 -> Ba2Hf7O16,-1.61

# Reactions of HfO2 with oxides of the alkaline earth metals (±0.08 eV)

| element | reaction | energy per formula unit of product (eV) | change in volume (%) |
| --- | --- | --- | --- |
| Ca | CaO + HfO2 -> CaHfO3 | -0.42 | 2.2 |
| Sr | SrO + HfO2 -> SrHfO3 | -0.89 | -0.9 |
| Ba | BaO + HfO2 -> BaHfO3 | -1.35 | -5.2 |

# Reactions of BaO with oxides of group 4 (±0.2 eV)

| element | reaction | reaction energy per formula unit formed (eV) |
| --- | --- | --- |
| Ti | 2 TiO2 + 3 BaO ⟶ Ba3Ti2O7 | -3.69 |
| Zr | 2 ZrO2 + 3 BaO ⟶ Ba3Zr2O7 | -2.74 |
| Hf | 2 HfO2 + 3 BaO ⟶ Ba3Hf2O7 | -2.87 |

# Reactions of BaO with oxides of the 5d metals (±4 kcal/mol)

| element | reaction | reaction energy per formula unit formed (kcal/mol) |
| --- | --- | --- |
| Hf | HfO2 + 4 BaO = Ba4HfO6 | -18 |
| Ir | IrO2 + 4 BaO = Ba4IrO6 | -31 |
| Pt | PtO2 + 4 BaO = Ba4PtO6 | -49 |

# Reactions of HfS2 with sulfides of the alkaline earth metals (±0.11 eV)

| element | reaction | reaction energy per formula unit formed (eV) | change in volume (%) |
| --- | --- | --- | --- |
| Ca | CaS + HfS2 = CaHfS3 | 0.14 | -3.7 |
| Sr | SrS + HfS2 = SrHfS3 | -0.11 | -4.9 |
| Ba | BaS + HfS2 = BaHfS3 | -0.50 | -9.2 |

# Reactions of I2O5 with oxides of the 3d metals (±3 kcal/mol)

- Mn: reaction MnO + I2O5 → MnI2O6, energy per formula unit of product −33 kcal/mol
- Co: reaction CoO + I2O5 → CoI2O6, energy per formula unit of product −28 kcal/mol
- Ni: reaction NiO + I2O5 → NiI2O6, energy per formula unit of product −24 kcal/mol
- Cu: reaction CuO + I2O5 → CuI2O6, energy per formula unit of product −18 kcal/mol
- Zn: reaction ZnO + I2O5 → ZnI2O6, energy per formula unit of product −22 kcal/mol